Lowest-energy products of mixtures of solids, 0 K (computed)

CF4 + GeF4: no products of lower energy found

FeCl3 + BaCl2: no products of lower energy found

MgI2 + Ba ⟶ Mg + BaI2
Formation energies (kJ/mol): MgI2 -367; Ba 0; Mg 0; BaI2 -610.
ΔE = 1×(0) + 1×(-610) − 1×(-367) − 1×(0) = -243 ± 8 kJ/mol

---

Dy2Se3 + ReSe2: no products of lower energy found
TiO2 + MoO3: no products of lower energy found
ZnF2 + 2 Na -> Zn + 2 NaF   -91 ± 2 kcal/mol
GeBr4 + BiBr3: no products of lower energy found
Ce2Se3 + Os: no products of lower energy found
Sc2Se3 + Bi: no products of lower energy found

---

3 ReS2 + 4 Gd ⟶ 3 Re + 2 Gd2S3   -1778 ± 40 kJ/mol
Sc2Te3 + La2Te3: no products of lower energy found
SrCl2 + Tm: no products of lower energy found